## Isostructural BaQ2O4, Q = Ce, Pr, Nd, Sm, Eu, Gd, Tb, Dy, Ho, Er, Tm and Lu, Pnma (No. 62) (computed, ±0.7 kcal/mol per atom)

compound: BaCe2O4, BaPr2O4, BaNd2O4, BaSm2O4, BaEu2O4, BaGd2O4, BaTb2O4, BaDy2O4, BaHo2O4, BaEr2O4, BaTm2O4, BaLu2O4
a (Å): 10.552, 10.540, 10.517, 10.465, 10.447, 10.417, 10.387, 10.374, 10.355, 10.337, 10.308, 10.253
b (Å): 3.633, 3.613, 3.587, 3.537, 3.518, 3.501, 3.478, 3.454, 3.435, 3.419, 3.402, 3.371
c (Å): 12.499, 12.433, 12.384, 12.289, 12.251, 12.205, 12.137, 12.094, 12.056, 12.020, 11.980, 11.906
volume per formula unit (Å³): 119.8, 118.4, 116.8, 113.7, 112.6, 111.3, 109.6, 108.3, 107.2, 106.2, 105.0, 102.9
formation energy from the elements (kcal/mol): -569, -566, -568, -572, -535, -577, -582, -586, -590, -593, -594, -596

---

## Isostructural GCo2As2, G = La, Ce, Pr and Nd, I4/mmm (No. 139) (±1.2 kcal/mol per atom)

LaCo2As2: a 4.071 Å; c 10.251 Å; volume per formula unit 85.0 Å³; G–As distance 3.20 Å; energy of formation -98 kcal/mol. CeCo2As2: a 4.046 Å; c 10.065 Å; volume per formula unit 82.4 Å³; G–As distance 3.16 Å; energy of formation -99 kcal/mol. PrCo2As2: a 4.033 Å; c 10.073 Å; volume per formula unit 81.9 Å³; G–As distance 3.15 Å; energy of formation -98 kcal/mol. NdCo2As2: a 4.020 Å; c 10.045 Å; volume per formula unit 81.2 Å³; G–As distance 3.14 Å; energy of formation -97 kcal/mol.

---

## Isostructural ACo2Ge2, A = La, Ce, Pr, Nd, Sm, Eu, Gd, Tb, Dy, Ho, Er, Tm, Yb and Lu, I4/mmm (No. 139) (±0.05 eV/atom)

| compound | a (Å) | c (Å) | energy of formation (eV/atom) |
| --- | --- | --- | --- |
| LaCo2Ge2 | 4.050 | 10.397 | -0.668 |
| CeCo2Ge2 | 4.032 | 10.176 | -0.702 |
| PrCo2Ge2 | 4.013 | 10.216 | -0.692 |
| NdCo2Ge2 | 3.999 | 10.200 | -0.692 |
| SmCo2Ge2 | 3.977 | 10.151 | -0.692 |
| EuCo2Ge2 | 4.000 | 10.430 | -0.533 |
| GdCo2Ge2 | 3.960 | 10.122 | -0.688 |
| TbCo2Ge2 | 3.946 | 10.094 | -0.689 |
| DyCo2Ge2 | 3.940 | 10.066 | -0.688 |
| HoCo2Ge2 | 3.930 | 10.060 | -0.682 |
| ErCo2Ge2 | 3.921 | 10.046 | -0.677 |
| TmCo2Ge2 | 3.915 | 10.036 | -0.665 |
| YbCo2Ge2 | 3.930 | 10.157 | -0.558 |
| LuCo2Ge2 | 3.898 | 10.026 | -0.650 |

---

## Isostructural BaCoL2O5, L = Ho, Er, Tm and Lu, Pnma (No. 62) (±0.03 eV/atom)

compound,a (Å),b (Å),c (Å),volume per formula unit (Å³),energy of formation (eV/atom)
BaCoHo2O5,12.229,5.683,7.028,122.1,-3.139
BaCoEr2O5,12.195,5.669,7.006,121.1,-3.151
BaCoTm2O5,12.152,5.653,6.983,119.9,-3.149
BaCoLu2O5,12.088,5.628,6.945,118.1,-3.154